## TaRu3 polymorphs (computed, from a machine-learned potential, ±7 meV/atom)

a) Pm-3m, 57.7 Å³ per formula unit, energy above the lowest 0 meV/atom; a = 3.864 Å
   Ta (0.500, 0.500, 0.500): 12 Ru at 2.73 Å, 6 Ta at 3.86 Å
   Ru (0.500, 0.000, 0.000): 4 Ta at 2.73 Å, 8 Ru at 2.73 Å
b) P-6m2, 58.2 Å³ per formula unit, energy above the lowest 218 meV/atom; a = 2.754 Å, c = 8.857 Å
   Ta (0.667, 0.333, 0.500): 6 Ta at 2.75 Å, 12 Ru at 2.83–3.95 Å
   Ru (0.667, 0.333, 0.000): 12 Ru at 2.63–2.75 Å
   Ru (0.333, 0.667, 0.764): 9 Ru at 2.63–2.75 Å, 6 Ta at 2.83–3.95 Å
c) P6_3/mmc, 57.7 Å³ per formula unit, energy above the lowest 8 meV/atom; a = 5.528 Å, c = 4.362 Å
   Ta (0.667, 0.333, 0.250): 12 Ru at 2.71–2.76 Å, 6 Ta at 3.87 Å
   Ru (0.332, 0.166, 0.750): 8 Ru at 2.70–2.77 Å, 4 Ta at 2.71–2.76 Å

## TaRuP polymorphs (±1.9 kJ/mol)

A) Pnma, 41.5 Å³ per formula unit, relative energy 0.0 kJ/mol; a = 6.294 Å, b = 3.692 Å, c = 7.152 Å
   Ta (0.025, 0.750, 0.329): 5 P at 2.61–2.69 Å, 6 Ru at 2.85–2.92 Å, 6 Ta at 3.08–3.69 Å
   P (0.767, 0.750, 0.875): 4 Ru at 2.35–2.42 Å, 5 Ta at 2.61–2.69 Å
   Ru (0.145, 0.750, 0.937): 4 P at 2.35–2.42 Å, 2 Ru at 2.75 Å, 6 Ta at 2.85–2.92 Å
B) F-43m, 51.0 Å³ per formula unit, relative energy 268.5 kJ/mol; a = 5.886 Å
   Ta (0.250, 0.750, 0.750): 4 Ru at 2.55 Å, 4 P at 2.55 Å, 12 Ta at 4.16 Å
   P (0.500, 0.500, 0.500): 4 Ta at 2.55 Å, 6 Ru at 2.94 Å
   Ru (0.000, 0.000, 0.000): 4 Ta at 2.55 Å, 6 P at 2.94 Å

## TaS3 polymorphs (±0.6 kcal/mol)

a) P2_1/m, 73.6 Å³ per formula unit, energy above the lowest 0.0 kcal/mol; a = 9.472 Å, b = 3.335 Å, c = 14.654 Å, β = 107.5 °
   Ta: 8 S at 2.46–2.84 Å
   S: 2 to 4 Ta at 2.46–2.84 Å, 0 to 1 S at 2.07–2.10 Å

b) P2_1/m, 77.5 Å³ per formula unit, energy above the lowest 25.7 kcal/mol; a = 6.010 Å, b = 4.723 Å, c = 6.022 Å, β = 114.9 °
   Ta: 7 S at 2.43–2.61 Å
   S: 0 to 2 S at 2.31–2.42 Å, 2 to 3 Ta at 2.43–2.61 Å

## TaSb3O8 polymorphs (±8 kJ/mol)

1) P1, 155.7 Å³ per formula unit, relative energy 1.0 kJ/mol; a = 4.850 Å, b = 5.460 Å, c = 23.516 Å, α = 90.1 °, β = 90.0 °, γ = 90.1 °
   Ta: 6 O at 1.87–2.06 Å
   Sb: 4 to 6 O at 1.93–2.28 Å
   O: 0 to 3 Sb at 1.93–2.28 Å, 0 to 2 Ta at 1.87–2.06 Å

2) Pc, 155.9 Å³ per formula unit, relative energy 0.0 kJ/mol; a = 4.851 Å, b = 5.464 Å, c = 12.698 Å, β = 112.1 °
   Ta: 6 O at 1.90–2.07 Å
   Sb: 4 to 6 O at 1.93–2.31 Å
   O: 1 to 3 Sb at 1.93–2.31 Å, 0 to 1 Ta at 1.90–2.07 Å

## TaSi2 polymorphs (±7 meV/atom)

A) P6_222, 43.0 Å³ per formula unit, energy above the lowest 0 meV/atom; a = 4.769 Å, c = 6.553 Å
   Ta (0.000, 0.500, 0.167): 10 Si at 2.60–2.81 Å, 4 Ta at 3.23 Å
   Si (0.841, 0.682, 0.500): 3 Si at 2.55–2.63 Å, 5 Ta at 2.60–2.81 Å
B) P6_422, 43.0 Å³ per formula unit, energy above the lowest 0 meV/atom; a = 4.769 Å, c = 6.553 Å
   Ta (0.000, 0.500, 0.333): 10 Si at 2.60–2.81 Å, 4 Ta at 3.23 Å
   Si (0.841, 0.682, 0.000): 3 Si at 2.55–2.63 Å, 5 Ta at 2.60–2.81 Å

## TaTe2 polymorphs (±1.9 kJ/mol)

1) C2/m, 77.2 Å³ per formula unit, energy above the lowest 0.1 kJ/mol
   Ta: 6 Te at 2.66–2.89 Å, 4 to 6 Ta at 3.29–3.61 Å
   Te: 3 Ta at 2.66–2.89 Å

2) C2/m, 77.4 Å³ per formula unit, energy above the lowest 0.0 kJ/mol
   Ta: 6 Te at 2.63–2.90 Å, 4 to 6 Ta at 3.18–4.12 Å
   Te: 3 Ta at 2.63–2.90 Å